## Lowest-energy products of mixtures of solids, 0 K (calculated, machine-learned potential)

OsBr4 + PmBr3: no products of lower energy found

TbCl3 + SnCl4: no products of lower energy found

TmN + Sm: no products of lower energy found

SnI2 + 2 Cs → Sn + 2 CsI
Formation energies (kJ/mol): SnI2 -150; Cs 0; Sn 0; CsI -348.
ΔE = 1×(0) + 2×(-348) − 1×(-150) − 2×(0) = -546 ± 10 kJ/mol

---

3 OsBr4 + 4 Tm ⟶ 3 Os + 4 TmBr3   -701 ± 9 kcal/mol
BeBr2 + EuBr3: no products of lower energy found

---

## Crystal structures (±5 kJ/mol per atom)

### OsBr4
Space group Pbca (No. 61), 40 atoms in the conventional cell
Cell: a = 6.298 Å, b = 11.988 Å, c = 14.515 Å
Os ×8 at 0.9085 0.6328 0.3183; neighbours 6 Br at 2.39–2.56 Å
Br ×8 at 0.5595 0.7548 0.0693; neighbours 1 Os at 2.39 Å
Br ×8 at 0.0764 0.7479 0.1896; neighbours 2 Os at 2.51–2.55 Å
Br ×8 at 0.2374 0.5164 0.3101; neighbours 2 Os at 2.50–2.56 Å
Br ×8 at 0.2558 0.5093 0.0693; neighbours 1 Os at 2.40 Å
Volume 137.0 Å³ per formula unit, formation energy -60 kJ/mol

### Ce2Ni17Si9
Space group Fmmm (No. 69), 112 atoms in the conventional cell
Cell: a = 10.845 Å, b = 11.241 Å, c = 11.403 Å
Ce ×8 at 0.2500 0.2500 0.2500; neighbours 16 Ni at 3.15–3.35 Å, 8 Si at 3.17–3.30 Å
Si ×16 at 0.0000 0.3184 0.3774; neighbours 8 Ni at 2.29–2.55 Å, 1 Si at 2.47 Å, 2 Ce at 3.17 Å
Si ×16 at 0.1744 0.0000 0.3832; neighbours 9 Ni at 2.30–2.51 Å, 2 Ce at 3.30 Å
Si ×4 at 0.0000 0.5000 0.5000; neighbours 8 Ni at 2.25–2.51 Å, 4 Si at 2.47 Å
Ni ×16 at 0.6719 0.8872 0.5000; neighbours 5 Si at 2.25–2.48 Å, 5 Ni at 2.40–2.54 Å, 2 Ce at 3.35 Å
Ni ×16 at 0.1161 0.8197 0.5000; neighbours 6 Ni at 2.39–2.53 Å, 4 Si at 2.44–2.51 Å, 2 Ce at 3.29 Å
Ni ×16 at 0.0000 0.1242 0.3161; neighbours 4 Si at 2.29–2.47 Å, 6 Ni at 2.47–2.79 Å, 2 Ce at 3.15 Å
Ni ×16 at 0.3740 0.0000 0.3159; neighbours 5 Si at 2.30–2.55 Å, 6 Ni at 2.47–3.08 Å, 2 Ce at 3.20 Å
Ni ×4 at 0.5000 0.0000 0.0000; neighbours 4 Si at 2.31 Å, 8 Ni at 2.39–2.52 Å
Volume 347.5 Å³ per formula unit, formation energy -1636 kJ/mol

### Li9Co5Mn2O16
Space group P-1 (No. 2), 32 atoms in the conventional cell
Cell: a = 4.946 Å, b = 5.615 Å, c = 9.710 Å, α = 90.02 °, β = 99.11 °, γ = 106.54 °
Li ×2 at 0.5030 0.1284 0.8666; neighbours 6 O at 2.04–2.13 Å
Li ×2 at 0.4959 0.6220 0.8681; neighbours 6 O at 1.93–2.13 Å
Li ×2 at 0.5061 0.3866 0.6160; neighbours 6 O at 2.00–2.17 Å
Li ×2 at 0.4939 0.8641 0.6178; neighbours 6 O at 1.96–2.18 Å
Li ×1 at 0.0000 0.5000 0.5000; neighbours 6 O at 2.00–2.02 Å
Mn ×1 at 0.0000 0.0000 0.0000; neighbours 6 O at 1.89 Å
Mn ×1 at 0.0000 0.0000 0.5000; neighbours 6 O at 1.90–1.91 Å
Co ×1 at 0.0000 0.5000 0.0000; neighbours 6 O at 1.91–1.92 Å
Co ×2 at 0.0015 0.2526 0.7478; neighbours 6 O at 1.88–1.96 Å
Co ×2 at 0.0009 0.7476 0.7479; neighbours 6 O at 1.88–1.96 Å
O ×2 at 0.2210 0.8073 0.9370; neighbours 1 Mn at 1.90 Å, 2 Co at 1.92–1.96 Å, 3 Li at 2.11 Å
O ×2 at 0.2220 0.3036 0.9373; neighbours 1 Mn at 1.90 Å, 2 Co at 1.92–1.96 Å, 3 Li at 2.10–2.13 Å
O ×2 at 0.2209 0.0550 0.6839; neighbours 1 Mn at 1.91 Å, 2 Co at 1.92 Å, 3 Li at 2.04–2.17 Å
O ×2 at 0.2281 0.5570 0.6954; neighbours 2 Co at 1.88 Å, 4 Li at 1.93–2.12 Å
O ×2 at 0.2270 0.2946 0.4318; neighbours 1 Co at 1.90 Å, 1 Mn at 1.90 Å, 4 Li at 1.96–2.05 Å
O ×2 at 0.2267 0.8206 0.4307; neighbours 1 Co at 1.89 Å, 1 Mn at 1.90 Å, 4 Li at 2.01–2.09 Å
O ×2 at 0.2147 0.5545 0.1841; neighbours 3 Co at 1.91 Å, 3 Li at 2.04–2.16 Å
O ×2 at 0.2207 0.0549 0.1811; neighbours 1 Mn at 1.89 Å, 2 Co at 1.96 Å, 3 Li at 2.04–2.18 Å
Volume 254.9 Å³ per formula unit, formation energy -5878 kJ/mol

### Mg6ZnAl
Space group Amm2 (No. 38), 16 atoms in the conventional cell
Cell: a = 5.032 Å, b = 6.145 Å, c = 10.662 Å
Mg ×4 at 0.5000 0.2557 0.0885; neighbours 8 Mg at 3.00–3.14 Å, 2 Zn at 3.03 Å, 2 Al at 3.03–3.12 Å
Mg ×2 at 0.5000 0.0000 0.3347; neighbours 10 Mg at 3.06–3.10 Å, 2 Al at 3.07 Å
Mg ×4 at 0.0000 0.7462 0.4124; neighbours 8 Mg at 3.03–3.14 Å, 2 Al at 3.05 Å, 2 Zn at 3.07–3.09 Å
Mg ×2 at 0.0000 0.0000 0.1656; neighbours 10 Mg at 3.06–3.10 Å, 2 Zn at 3.07 Å
Al ×2 at 0.5000 0.5000 0.3358; neighbours 10 Mg at 3.03–3.12 Å
Zn ×2 at 0.0000 0.5000 0.1621; neighbours 10 Mg at 3.03–3.09 Å
Volume 164.8 Å³ per formula unit, formation energy 15 kJ/mol

---

## Lowest-energy products of mixtures of solids, 0 K

OsBr4 + 4 TlBr -> Os + 4 TlBr2   -0.70 ± 0.3 eV
PaBr5 + SnBr2: no products of lower energy found
TlI3 + MgI2: no products of lower energy found
Pr2O3 + Pb: no products of lower energy found

---

OsBr4 + SrBr2: no products of lower energy found

GaI3 + RbI: no products of lower energy found

TcCl4 + HfCl4: no products of lower energy found

HfCl4 + Pd: no products of lower energy found

BaBr2 + Sc: no products of lower energy found

YN + Ta3N5: no products of lower energy found

HoN + Mn: no products of lower energy found

SnF4 + 2 LiF -> Li2SnF6
Formation energies (eV): SnF4 -12.912; LiF -6.424; Li2SnF6 -26.893.
ΔE = 1×(-26.893) − 1×(-12.912) − 2×(-6.424) ≈ -1.13 ± 0.07 eV

Sm2Te3 + TiTe2: no products of lower energy found

InBr3 + CrBr3: no products of lower energy found

---

## Polymorphs of KOsNBr4O2 (±6 kJ/mol)

A) Cmc2_1, 253.6 Å³ per formula unit, relative energy 0.0 kJ/mol; a = 9.113 Å, b = 15.471 Å, c = 7.195 Å
   K: 2 O at 2.78–3.31 Å, 6 Br at 3.32–3.49 Å
   Os: 1 O at 1.72 Å, 1 N at 1.93 Å, 4 Br at 2.50 Å
   Br: 1 Os at 2.50 Å, 1 to 2 K at 3.32–3.49 Å
   N: 1 O at 1.14 Å, 1 Os at 1.93 Å
   O: 0 to 1 N at 1.14 Å, 1 K at 2.78–3.31 Å, 0 to 1 Os at 1.72 Å

B) P2_1, 207.7 Å³ per formula unit, relative energy 146.7 kJ/mol; a = 8.370 Å, b = 3.980 Å, c = 12.750 Å, β = 102.0 °
   K: 5 O at 2.66–2.87 Å, 2 Br at 3.33–3.40 Å, 1 N at 3.57 Å
   Os: 2 N at 1.66–2.32 Å, 1 O at 1.96 Å, 3 Br at 2.45–2.51 Å
   Br: 0 to 1 Os at 2.45–2.51 Å, 0 to 2 K at 3.33–3.40 Å, 0 to 1 O at 1.74–1.87 Å
   N: 2 Os at 1.66–2.32 Å, 1 K at 3.57 Å
   O: 1 Br at 1.74–1.87 Å, 0 to 1 Os at 1.96 Å, 2 to 3 K at 2.66–2.87 Å